## Lowest-energy products of mixtures of solids, 0 K (calculated, machine-learned potential)

2 Y2Se3 + 3 Ce = Y + 3 CeSe + 3 YSe   -3.26 ± 0.5 eV
3 Eu2S3 + B2S3 = Eu3S4 + 2 EuS2 + EuB2S4   -0.46 ± 0.5 eV